Relaxed crystal structure (calculated, from a machine-learned potential, ±0.05 eV per atom)

SmGdZn2
Space group Fm-3m (No. 225), 16 atoms in the conventional cell
Cell: a = 7.180 Å
Sm ×4 at 0.0000 0.0000 0.5000; neighbours 8 Zn at 3.11 Å, 6 Gd at 3.59 Å
Gd ×4 at 0.0000 0.0000 0.0000; neighbours 8 Zn at 3.11 Å, 6 Sm at 3.59 Å
Zn ×8 at 0.2500 0.2500 0.7500; neighbours 4 Sm at 3.11 Å, 4 Gd at 3.11 Å
Volume 92.5 Å³ per formula unit, formation energy -1.40 eV per formula unit
Same arrangement of atoms: Mg2LaPr, RbAcTe2, NaYbPb2, YbPrZn2